## Relaxed crystal structure (calculated, machine-learned potential, ±0.03 eV per atom)

LiBaAlF6
Space group P2_1/c (No. 14), 36 atoms in the conventional cell
Cell: a = 5.282 Å, b = 10.118 Å, c = 8.465 Å, β = 90.63 °
Ba ×4 at 0.7977 0.6855 0.0050; neighbours 12 F at 2.60–3.18 Å
Li ×4 at 0.2592 0.5890 0.3255; neighbours 4 F at 1.81–1.90 Å
Al ×4 at 0.2604 0.9109 0.2313; neighbours 6 F at 1.77–1.83 Å
F ×4 at 0.1074 0.7509 0.2599; neighbours 1 Al at 1.83 Å, 1 Li at 1.90 Å, 2 Ba at 2.73–2.77 Å
F ×4 at 0.1695 0.8962 0.0307; neighbours 1 Al at 1.77 Å, 1 Li at 1.81 Å, 1 Ba at 2.91 Å
F ×4 at 0.3936 0.0743 0.2070; neighbours 1 Al at 1.81 Å, 1 Li at 1.86 Å, 2 Ba at 2.88–3.18 Å
F ×4 at 0.3256 0.9107 0.4426; neighbours 1 Al at 1.82 Å, 3 Ba at 2.72–3.01 Å
F ×4 at 0.5621 0.8386 0.2012; neighbours 1 Al at 1.77 Å, 2 Ba at 2.60–2.85 Å
F ×4 at 0.9685 0.9910 0.2887; neighbours 1 Al at 1.81 Å, 1 Li at 1.83 Å, 2 Ba at 2.72–2.90 Å
Volume 113.1 Å³ per formula unit, formation energy -35.22 eV per formula unit